Crystal structures (computed, machine-learned potential, ±5 kJ/mol per atom)

ErCuAs2
Space group P4/nmm (No. 129), 8 atoms in the conventional cell, origin choice 2
Cell: a = 3.854 Å, c = 9.683 Å
Er ×2 at 0.2500 0.2500 0.7643; neighbours 8 As at 2.89–2.99 Å, 4 Cu at 3.20 Å, 4 Er at 3.85 Å
Cu ×2 at 0.7500 0.2500 0.5000; neighbours 4 As at 2.50 Å, 4 Cu at 2.73 Å, 4 Er at 3.20 Å
As ×2 at 0.2500 0.7500 0.0000; neighbours 4 As at 2.73 Å, 4 Er at 2.99 Å
As ×2 at 0.2500 0.2500 0.3350; neighbours 4 Cu at 2.50 Å, 4 Er at 2.89 Å
Volume 71.9 Å³ per formula unit, formation energy -373 kJ/mol

BaMg14V
Space group Amm2 (No. 38), 32 atoms in the conventional cell
Cell: a = 10.536 Å, b = 6.352 Å, c = 11.553 Å
Ba ×2 at 0.5000 0.0000 0.6929; neighbours 2 V at 3.21 Å, 14 Mg at 3.24–4.26 Å
Mg ×2 at 0.0000 0.5000 0.6659; neighbours 12 Mg at 3.18–3.35 Å
Mg ×2 at 0.0000 0.0000 0.6631; neighbours 12 Mg at 3.11–3.35 Å
Mg ×4 at 0.5000 0.7542 0.4364; neighbours 2 V at 3.00–3.60 Å, 8 Mg at 3.12–3.51 Å, 2 Ba at 3.24–3.35 Å
Mg ×4 at 0.0000 0.7578 0.4164; neighbours 12 Mg at 3.04–3.42 Å
Mg ×8 at 0.2439 0.7447 0.5767; neighbours 10 Mg at 3.11–3.41 Å, 1 V at 3.24 Å, 1 Ba at 3.42 Å
Mg ×4 at 0.2698 0.0000 0.3200; neighbours 1 V at 3.08 Å, 11 Mg at 3.18–3.42 Å, 2 Ba at 4.26 Å
Mg ×4 at 0.2260 0.5000 0.3357; neighbours 11 Mg at 3.04–3.51 Å, 1 Ba at 3.33 Å
V ×2 at 0.5000 0.5000 0.6552; neighbours 10 Mg at 3.00–3.60 Å, 2 Ba at 3.21 Å
Volume 386.6 Å³ per formula unit, formation energy 239 kJ/mol


Crystal structures (±0.05 eV/atom)

### NiSc2MnO6
Space group P2_1/c (No. 14), 20 atoms in the conventional cell
Cell: a = 4.977 Å, b = 5.338 Å, c = 8.784 Å, β = 123.60 °
Sc ×4 at 0.2811 0.4225 0.7541; neighbours 8 O at 2.07–2.71 Å
Mn ×2 at 0.0000 0.5000 0.0000; neighbours 6 O at 1.87–1.90 Å
Ni ×2 at 0.5000 0.5000 0.5000; neighbours 6 O at 2.01–2.06 Å
O ×4 at 0.8986 0.5596 0.7600; neighbours 1 Mn at 1.90 Å, 1 Ni at 2.06 Å, 2 Sc at 2.07–2.11 Å
O ×4 at 0.3699 0.3185 0.0636; neighbours 1 Mn at 1.87 Å, 1 Ni at 2.01 Å, 3 Sc at 2.10–2.56 Å
O ×4 at 0.7508 0.2017 0.9247; neighbours 1 Mn at 1.90 Å, 1 Ni at 2.02 Å, 3 Sc at 2.11–2.71 Å
Volume 97.2 Å³ per formula unit, formation energy -2.805 eV/atom

---

### LiMn2F7
Space group P-1 (No. 2), 20 atoms in the conventional cell
Cell: a = 5.536 Å, b = 6.403 Å, c = 8.392 Å, α = 71.64 °, β = 75.96 °, γ = 83.66 °
Li ×2 at 0.8634 0.9689 0.7773; neighbours 4 F at 1.83–1.94 Å
Mn ×2 at 0.2706 0.2922 0.8035; neighbours 6 F at 1.79–2.26 Å
Mn ×2 at 0.7770 0.5282 0.6729; neighbours 6 F at 1.77–2.39 Å
F ×2 at 0.6763 0.8078 0.9831; neighbours 1 Mn at 1.79 Å, 1 Li at 1.83 Å
F ×2 at 0.9115 0.4250 0.8641; neighbours 2 Mn at 1.84–2.08 Å
F ×2 at 0.1600 0.0359 0.8116; neighbours 1 Mn at 1.79 Å, 1 Li at 1.85 Å
F ×2 at 0.4089 0.5636 0.7594; neighbours 2 Mn at 1.87–2.00 Å
F ×2 at 0.8579 0.8036 0.6325; neighbours 1 Mn at 1.77 Å, 1 Li at 1.85 Å
F ×2 at 0.6831 0.2462 0.7002; neighbours 2 Mn at 1.86–2.26 Å, 1 Li at 1.94 Å
F ×2 at 0.1965 0.4132 0.5736; neighbours 3 Mn at 1.95–2.39 Å
Volume 136.8 Å³ per formula unit, formation energy -2.750 eV/atom

---

### BeSc2Tl
Space group Fm-3m (No. 225), 16 atoms in the conventional cell
Cell: a = 6.787 Å
Sc ×8 at 0.2500 0.7500 0.7500; neighbours 4 Be at 2.94 Å, 4 Tl at 2.94 Å, 6 Sc at 3.39 Å
Be ×4 at 0.0000 0.0000 0.5000; neighbours 8 Sc at 2.94 Å
Tl ×4 at 0.0000 0.0000 0.0000; neighbours 8 Sc at 2.94 Å
Volume 78.2 Å³ per formula unit, formation energy -0.154 eV/atom
Same arrangement of atoms: Eu2HgGe, Yb2AgBi, Ac2ZnSn, Pm2CdTl

---

### Cs2RbZrOF5
Space group I4mm (No. 107), 20 atoms in the conventional cell
Cell: a = 6.634 Å, c = 9.476 Å
Cs ×4 at 0.0000 0.5000 0.2595; neighbours 10 F at 3.22–3.47 Å, 2 O at 3.35 Å
Rb ×2 at 0.5000 0.5000 0.0020; neighbours 5 F at 2.65–2.69 Å, 1 O at 2.74 Å
Zr ×2 at 0.0000 0.0000 0.0171; neighbours 1 O at 1.86 Å, 5 F at 2.06–2.19 Å
O ×2 at 0.0000 0.0000 0.2130; neighbours 1 Zr at 1.86 Å, 1 Rb at 2.74 Å, 4 Cs at 3.35 Å
F ×8 at 0.2821 0.2821 0.4908; neighbours 1 Zr at 2.06 Å, 1 Rb at 2.65 Å, 4 Cs at 3.22–3.47 Å
F ×2 at 0.5000 0.5000 0.2856; neighbours 1 Zr at 2.19 Å, 1 Rb at 2.69 Å, 4 Cs at 3.33 Å
Volume 208.5 Å³ per formula unit, formation energy -3.361 eV/atom
Same arrangement of atoms: Cs2TlZrOF5, K2NaVOF5, Cs2KZrOF5, K2NaTiOF5

---

### Na2LiFeCPO7
Space group P1 (No. 1), 52 atoms in the conventional cell
Cell: a = 6.638 Å, b = 8.690 Å, c = 10.007 Å, α = 91.03 °, β = 90.02 °, γ = 91.41 °
Na ×1 at 0.2577 0.0851 0.1202; neighbours 6 O at 2.26–2.67 Å
Na ×1 at 0.2354 0.0898 0.6175; neighbours 6 O at 2.22–2.58 Å
Na ×1 at 0.9838 0.2485 0.3709; neighbours 7 O at 2.33–2.65 Å
Na ×1 at 0.9929 0.2546 0.8789; neighbours 7 O at 2.24–2.93 Å
Na ×1 at 0.4955 0.2585 0.8696; neighbours 7 O at 2.24–2.86 Å
Na ×1 at 0.5016 0.7457 0.1263; neighbours 7 O at 2.34–2.67 Å
Na ×1 at 0.5107 0.7500 0.6243; neighbours 7 O at 2.26–2.83 Å
Na ×1 at 0.0029 0.7452 0.6234; neighbours 7 O at 2.29–2.92 Å
Li ×1 at 0.4447 0.2960 0.3945; neighbours 4 O at 1.98–2.17 Å
Li ×1 at 0.9708 0.7174 0.1094; neighbours 4 O at 2.05–2.11 Å
Li ×1 at 0.7689 0.8952 0.3719; neighbours 4 O at 1.99–2.21 Å
Li ×1 at 0.7565 0.8880 0.8863; neighbours 4 O at 1.93–2.17 Å
Fe ×1 at 0.7360 0.3534 0.1174; neighbours 5 O at 2.04–2.14 Å
Fe ×1 at 0.7459 0.3626 0.6053; neighbours 5 O at 2.03–2.13 Å
Fe ×1 at 0.2515 0.6570 0.3815; neighbours 6 O at 2.06–2.21 Å
Fe ×1 at 0.2488 0.6467 0.8914; neighbours 6 O at 2.03–2.21 Å
P ×1 at 0.2385 0.4167 0.1507; neighbours 4 O at 1.53–1.55 Å
P ×1 at 0.2473 0.4204 0.6401; neighbours 4 O at 1.52–1.55 Å
P ×1 at 0.7489 0.5920 0.3479; neighbours 4 O at 1.53 Å
P ×1 at 0.7506 0.5884 0.8588; neighbours 4 O at 1.53 Å
C ×1 at 0.7583 0.0392 0.1307; neighbours 3 O at 1.28 Å
C ×1 at 0.7640 0.0464 0.6395; neighbours 3 O at 1.28–1.30 Å
C ×1 at 0.2690 0.9542 0.3681; neighbours 3 O at 1.28 Å
C ×1 at 0.2516 0.9397 0.8649; neighbours 3 O at 1.28 Å
O ×1 at 0.2730 0.1012 0.3610; neighbours 1 C at 1.28 Å, 1 Li at 2.04 Å, 3 Na at 2.33–2.58 Å
O ×1 at 0.2402 0.0853 0.8532; neighbours 1 C at 1.28 Å, 4 Na at 2.24–2.67 Å
O ×1 at 0.7466 0.0679 0.0055; neighbours 1 C at 1.28 Å, 1 Li at 1.95 Å, 2 Na at 2.62–2.75 Å
O ×1 at 0.7868 0.0598 0.5131; neighbours 1 C at 1.28 Å, 1 Li at 1.99 Å, 1 Na at 2.53 Å
O ×1 at 0.7318 0.1484 0.2177; neighbours 1 C at 1.29 Å, 1 Fe at 2.06 Å, 1 Na at 2.41 Å
O ×1 at 0.7409 0.1679 0.7144; neighbours 1 C at 1.30 Å, 1 Fe at 2.03 Å, 2 Na at 2.39–2.44 Å
O ×1 at 0.0536 0.3134 0.1172; neighbours 1 P at 1.54 Å, 1 Fe at 2.14 Å, 3 Na at 2.43–2.65 Å
O ×1 at 0.4224 0.3326 0.0961; neighbours 1 P at 1.53 Å, 1 Fe at 2.10 Å, 2 Na at 2.40 Å
O ×1 at 0.0580 0.3270 0.5976; neighbours 1 P at 1.53 Å, 1 Fe at 2.10 Å, 3 Na at 2.40–2.93 Å
O ×1 at 0.4276 0.3233 0.5947; neighbours 1 P at 1.54 Å, 1 Li at 2.02 Å, 1 Fe at 2.13 Å, 2 Na at 2.38–2.86 Å
O ×1 at 0.2573 0.4354 0.3049; neighbours 1 P at 1.55 Å, 1 Li at 1.98 Å, 1 Fe at 2.06 Å, 1 Na at 2.50 Å
O ×1 at 0.7238 0.4299 0.4072; neighbours 1 P at 1.54 Å, 1 Fe at 2.08 Å, 1 Li at 2.17 Å, 1 Na at 2.39 Å
O ×1 at 0.2508 0.4391 0.7944; neighbours 1 P at 1.55 Å, 1 Fe at 2.03 Å, 2 Na at 2.42–2.48 Å
O ×1 at 0.7505 0.4293 0.9215; neighbours 1 P at 1.53 Å, 1 Fe at 2.08 Å, 2 Na at 2.27 Å
O ×1 at 0.2204 0.5787 0.0939; neighbours 1 P at 1.54 Å, 1 Li at 2.08 Å, 1 Fe at 2.13 Å, 1 Na at 2.35 Å
O ×1 at 0.7616 0.5722 0.1944; neighbours 1 P at 1.55 Å, 1 Fe at 2.04 Å, 1 Li at 2.05 Å, 1 Na at 2.43 Å
O ×1 at 0.2570 0.5791 0.5784; neighbours 1 P at 1.52 Å, 1 Fe at 2.10 Å, 2 Na at 2.26–2.29 Å
O ×1 at 0.7579 0.5683 0.7055; neighbours 1 P at 1.54 Å, 1 Fe at 2.03 Å, 2 Na at 2.37–2.45 Å
O ×1 at 0.5724 0.6960 0.3843; neighbours 1 P at 1.54 Å, 1 Li at 2.15 Å, 1 Fe at 2.15 Å, 2 Na at 2.47–2.67 Å
O ×1 at 0.9365 0.6815 0.3985; neighbours 1 P at 1.53 Å, 1 Fe at 2.11 Å, 1 Li at 2.21 Å, 1 Na at 2.35 Å
O ×1 at 0.5660 0.6825 0.8977; neighbours 1 P at 1.54 Å, 1 Fe at 2.12 Å, 1 Li at 2.17 Å, 2 Na at 2.38–2.83 Å
O ×1 at 0.9316 0.6897 0.9071; neighbours 1 P at 1.54 Å, 2 Li at 2.05–2.12 Å, 1 Fe at 2.15 Å, 1 Na at 2.92 Å
O ×1 at 0.2649 0.8681 0.2622; neighbours 1 C at 1.29 Å, 1 Fe at 2.21 Å, 2 Na at 2.34–2.38 Å
O ×1 at 0.2514 0.8502 0.7612; neighbours 1 C at 1.29 Å, 1 Fe at 2.21 Å, 3 Na at 2.31–2.56 Å
O ×1 at 0.2648 0.8866 0.4814; neighbours 1 C at 1.29 Å, 1 Fe at 2.21 Å, 3 Na at 2.22–2.55 Å
O ×1 at 0.2623 0.8781 0.9802; neighbours 1 C at 1.28 Å, 1 Fe at 2.18 Å, 2 Na at 2.26–2.48 Å
O ×1 at 0.7936 0.9032 0.1719; neighbours 1 C at 1.29 Å, 2 Li at 2.01–2.11 Å, 1 Na at 2.38 Å
O ×1 at 0.7644 0.9150 0.6950; neighbours 1 C at 1.28 Å, 1 Li at 1.93 Å, 2 Na at 2.29 Å
Volume 144.2 Å³ per formula unit, formation energy -2.186 eV/atom

---

### HfGa
Space group Pbcm (No. 57), 24 atoms in the conventional cell
Cell: a = 9.187 Å, b = 8.461 Å, c = 5.634 Å
Hf ×4 at 0.6122 0.7500 0.0000; neighbours 6 Ga at 2.78–2.90 Å, 8 Hf at 2.82–3.63 Å
Hf ×4 at 0.1184 0.4729 0.7500; neighbours 9 Ga at 2.78–2.97 Å, 8 Hf at 3.42–4.03 Å
Hf ×4 at 0.6915 0.3645 0.7500; neighbours 7 Ga at 2.69–3.07 Å, 10 Hf at 3.27–4.03 Å
Ga ×4 at 0.0668 0.7500 0.0000; neighbours 4 Ga at 2.63–2.82 Å, 6 Hf at 2.78–2.90 Å
Ga ×4 at 0.5854 0.0488 0.7500; neighbours 9 Hf at 2.80–3.07 Å
Ga ×4 at 0.1500 0.1324 0.7500; neighbours 2 Ga at 2.63 Å, 7 Hf at 2.69–2.97 Å
Volume 36.5 Å³ per formula unit, formation energy -0.588 eV/atom